## Crystal structures (computed, ±5 kJ/mol per atom)

CaTeO3
Space group P2_1 (No. 4), 30 atoms in the conventional cell
Cell: a = 8.398 Å, b = 5.670 Å, c = 11.304 Å, β = 110.20 °
Ca ×2 at 0.2961 0.8141 0.9458; neighbours 7 O at 2.21–3.05 Å
Ca ×2 at 0.0017 0.8316 0.1330; neighbours 8 O at 2.36–2.70 Å
Ca ×2 at 0.9794 0.2592 0.3839; neighbours 7 O at 2.30–2.57 Å
Te ×2 at 0.2555 0.3252 0.1702; neighbours 3 O at 1.85 Å
Te ×2 at 0.6891 0.2379 0.5263; neighbours 3 O at 1.84 Å
Te ×2 at 0.3319 0.2521 0.7518; neighbours 3 O at 1.86 Å
O ×2 at 0.0739 0.2283 0.2159; neighbours 1 Te at 1.85 Å, 3 Ca at 2.30–3.05 Å
O ×2 at 0.1531 0.5577 0.0515; neighbours 1 Te at 1.87 Å, 3 Ca at 2.38–2.44 Å
O ×2 at 0.5277 0.6389 0.0919; neighbours 1 Te at 1.87 Å, 2 Ca at 2.30–2.49 Å
O ×2 at 0.2390 0.5254 0.7938; neighbours 1 Te at 1.87 Å, 3 Ca at 2.30–2.67 Å
O ×2 at 0.2438 0.7095 0.3008; neighbours 1 Te at 1.84 Å, 1 Ca at 2.36 Å
O ×2 at 0.1857 0.5057 0.5172; neighbours 1 Te at 1.85 Å, 2 Ca at 2.33–2.51 Å
O ×2 at 0.1763 0.9779 0.4975; neighbours 1 Te at 1.85 Å, 2 Ca at 2.34–2.50 Å
O ×2 at 0.8486 0.5660 0.2444; neighbours 1 Te at 1.86 Å, 3 Ca at 2.35–2.57 Å
O ×2 at 0.2100 0.0903 0.0481; neighbours 1 Te at 1.86 Å, 3 Ca at 2.21–2.70 Å
Volume 84.2 Å³ per formula unit, formation energy -1059 kJ/mol

H20N8SO13
Space group P2_1 (No. 4), 84 atoms in the conventional cell
Cell: a = 9.788 Å, b = 5.906 Å, c = 12.266 Å, β = 93.13 °
H ×2 at 0.6610 0.4604 0.0761; neighbours 1 N at 1.03 Å
H ×2 at 0.3299 0.4495 0.4745; neighbours 1 N at 1.02 Å
H ×2 at 0.5038 0.4939 0.1220; neighbours 1 N at 1.02 Å
H ×2 at 0.9326 0.5661 0.3834; neighbours 1 N at 1.02 Å
H ×2 at 0.8478 0.3888 0.2981; neighbours 1 N at 1.03 Å
H ×2 at 0.1002 0.1669 0.0932; neighbours 1 N at 1.03 Å
H ×2 at 0.6767 0.5516 0.7218; neighbours 1 N at 1.02 Å
H ×2 at 0.1570 0.8993 0.1123; neighbours 1 N at 1.03 Å
H ×2 at 0.2120 0.6579 0.4607; neighbours 1 N at 1.02 Å
H ×2 at 0.0841 0.9726 0.9932; neighbours 1 N at 1.02 Å
H ×2 at 0.9879 0.9522 0.1012; neighbours 1 N at 1.03 Å
H ×2 at 0.0060 0.4721 0.2727; neighbours 1 N at 1.02 Å
H ×2 at 0.5173 0.5389 0.7678; neighbours 1 N at 1.03 Å
H ×2 at 0.2466 0.5382 0.5824; neighbours 1 N at 1.03 Å
H ×2 at 0.8775 0.6567 0.2584; neighbours 1 N at 1.03 Å
H ×2 at 0.5969 0.7228 0.0946; neighbours 1 N at 1.03 Å
H ×2 at 0.1628 0.3928 0.4825; neighbours 1 N at 1.02 Å
H ×2 at 0.5433 0.6242 0.6398; neighbours 1 N at 1.03 Å
H ×2 at 0.5284 0.5595 0.9946; neighbours 1 N at 1.02 Å
H ×2 at 0.5646 0.3522 0.6764; neighbours 1 N at 1.02 Å
S ×2 at 0.7443 0.0735 0.1675; neighbours 4 O at 1.47–1.49 Å
N ×2 at 0.2461 0.5067 0.1274; neighbours 3 O at 1.25 Å
N ×2 at 0.5740 0.5591 0.0717; neighbours 4 H at 1.02 Å
N ×2 at 0.8998 0.5614 0.6263; neighbours 3 O at 1.24 Å
N ×2 at 0.0821 0.9994 0.0751; neighbours 4 H at 1.02 Å
N ×2 at 0.9159 0.5218 0.3034; neighbours 4 H at 1.02 Å
N ×2 at 0.5761 0.5163 0.7015; neighbours 4 H at 1.02 Å
N ×2 at 0.5813 0.4796 0.4105; neighbours 3 O at 1.24–1.27 Å
N ×2 at 0.2384 0.5095 0.4994; neighbours 4 H at 1.02 Å
O ×2 at 0.2988 0.6973 0.1441; neighbours 1 N at 1.25 Å
O ×2 at 0.8890 0.3536 0.6393; neighbours 1 N at 1.24 Å
O ×2 at 0.8273 0.8679 0.1545; neighbours 1 S at 1.47 Å
O ×2 at 0.9615 0.6418 0.5481; neighbours 1 N at 1.25 Å
O ×2 at 0.8011 0.2620 0.1063; neighbours 1 S at 1.47 Å
O ×2 at 0.8482 0.6947 0.6924; neighbours 1 N at 1.26 Å
O ×2 at 0.6016 0.0270 0.1259; neighbours 1 S at 1.49 Å
O ×2 at 0.3204 0.3364 0.1193; neighbours 1 N at 1.25 Å
O ×2 at 0.7423 0.1366 0.2839; neighbours 1 S at 1.48 Å
O ×2 at 0.1182 0.4866 0.1186; neighbours 1 N at 1.26 Å
O ×2 at 0.5284 0.5546 0.3233; neighbours 1 N at 1.24 Å
O ×2 at 0.6954 0.5429 0.4469; neighbours 1 N at 1.24 Å
O ×2 at 0.5162 0.3338 0.4636; neighbours 1 N at 1.27 Å
Volume 354.0 Å³ per formula unit, formation energy -2654 kJ/mol

La4Co3B6
Space group C2/m (No. 12), 26 atoms in the conventional cell
Cell: a = 9.309 Å, b = 5.375 Å, c = 8.342 Å, β = 112.03 °
La ×4 at 0.2579 0.0000 0.2712; neighbours 6 B at 2.76 Å, 7 La at 3.10–4.72 Å, 7 Co at 3.22–3.58 Å
La ×4 at 0.9083 0.5000 0.7276; neighbours 6 B at 2.76 Å, 8 La at 3.10–4.71 Å, 6 Co at 3.22–3.57 Å
Co ×2 at 0.0000 0.0000 0.5000; neighbours 2 Co at 2.64 Å, 12 La at 3.56–3.58 Å
Co ×4 at 0.1134 0.0000 0.8413; neighbours 6 B at 2.17 Å, 1 Co at 2.64 Å, 7 La at 3.22–3.32 Å
B ×4 at 0.0000 0.1671 0.0000; neighbours 3 B at 1.79 Å, 2 Co at 2.17 Å, 4 La at 2.76 Å
B ×8 at 0.1664 0.6665 1.0000; neighbours 3 B at 1.79 Å, 2 Co at 2.17 Å, 4 La at 2.76 Å
Volume 193.5 Å³ per formula unit, formation energy -393 kJ/mol

K2AgSbBr6
Space group Fm-3m (No. 225), 40 atoms in the conventional cell
Cell: a = 11.005 Å
K ×8 at 0.2500 0.7500 0.2500; neighbours 12 Br at 3.89 Å
Ag ×4 at 0.0000 0.0000 0.5000; neighbours 6 Br at 2.75 Å
Sb ×4 at 0.5000 0.5000 0.0000; neighbours 6 Br at 2.75 Å
Br ×24 at 0.2501 0.5000 0.5000; neighbours 1 Ag at 2.75 Å, 1 Sb at 2.75 Å, 4 K at 3.89 Å
Volume 333.2 Å³ per formula unit, formation energy -1062 kJ/mol
Same arrangement of atoms: Rb2CuMoCl6, Rb2BiAuCl6, Cs2NaTaBr6, NdEu2TaO6

Li2NiMn2O6
Space group Cmce (No. 64), 44 atoms in the conventional cell
Cell: a = 8.577 Å, b = 4.951 Å, c = 10.043 Å
Li ×8 at 0.7500 0.0796 0.2500; neighbours 4 O at 1.98–2.02 Å
Mn ×8 at 0.6628 0.0000 0.5000; neighbours 6 O at 1.87–1.92 Å, 1 Mn at 2.79 Å
Ni ×4 at 0.5000 0.5000 0.5000; neighbours 6 O at 2.02–2.07 Å
O ×8 at 0.0000 0.3528 0.3993; neighbours 2 Mn at 1.87 Å, 1 Ni at 2.02 Å
O ×16 at 0.6807 0.6780 0.6054; neighbours 2 Mn at 1.92 Å, 2 Li at 1.98–2.02 Å, 1 Ni at 2.07 Å
Volume 106.6 Å³ per formula unit, formation energy -2005 kJ/mol

SrMg14NiO16
Space group P4/mmm (No. 123), 32 atoms in the conventional cell
Cell: a = 8.510 Å, c = 4.315 Å
Sr ×1 at 0.5000 0.5000 0.0000; neighbours 6 O at 2.16–2.31 Å
Mg ×2 at 0.0000 0.5000 0.0000; neighbours 6 O at 1.94–2.16 Å
Mg ×4 at 0.0000 0.2476 0.5000; neighbours 6 O at 2.11–2.16 Å
Mg ×4 at 0.5000 0.2401 0.5000; neighbours 6 O at 2.04–2.21 Å
Mg ×4 at 0.2437 0.2437 0.0000; neighbours 6 O at 2.07–2.19 Å
Ni ×1 at 0.0000 0.0000 0.0000; neighbours 6 O at 2.09–2.16 Å
O ×4 at 0.2461 0.0000 0.0000; neighbours 5 Mg at 2.07–2.16 Å, 1 Ni at 2.09 Å
O ×4 at 0.2282 0.5000 0.0000; neighbours 5 Mg at 1.94–2.19 Å, 1 Sr at 2.31 Å
O ×4 at 0.2494 0.2494 0.5000; neighbours 6 Mg at 2.12–2.16 Å
O ×1 at 0.0000 0.0000 0.5000; neighbours 4 Mg at 2.11 Å, 2 Ni at 2.16 Å
O ×2 at 0.0000 0.5000 0.5000; neighbours 6 Mg at 2.04–2.16 Å
O ×1 at 0.5000 0.5000 0.5000; neighbours 2 Sr at 2.16 Å, 4 Mg at 2.21 Å
Volume 312.5 Å³ per formula unit, formation energy -8984 kJ/mol
Same arrangement of atoms: Mg14CuHfO16, Mg14CdNbO16, Mg14FeBiO16, Mg14FeTiO16